## Crystal structure (calculated, machine-learned potential, ±5 kJ/mol per atom)

CaIrN2
Space group R-3m (No. 166), 12 atoms in the conventional cell
Cell: a = 3.245 Å, c = 15.047 Å
Ca ×3 at 0.6667 0.3333 0.3333
Ir ×3 at 0.3333 0.6667 0.1667
N ×6 at 0.0000 0.0000 0.2327
Volume 45.7 Å³ per formula unit, formation energy -74 kJ/mol
Same arrangement of atoms: NaEuO2